## Relaxed crystal structure (calculated, machine-learned potential, ±0.03 eV/atom)

Mg6FeHfO8
Space group P4/mmm (No. 123), 16 atoms in the conventional cell
Cell: a = 4.282 Å, c = 8.712 Å
Hf ×1 at 0.5000 0.5000 0.5000; neighbours 6 O at 2.07–2.14 Å
Mg ×1 at 0.0000 0.0000 0.0000; neighbours 6 O at 2.14–2.18 Å
Mg ×1 at 0.0000 0.0000 0.5000; neighbours 6 O at 2.14–2.18 Å
Mg ×4 at 0.5000 0.0000 0.2312; neighbours 6 O at 2.01–2.34 Å
Fe ×1 at 0.5000 0.5000 0.0000; neighbours 6 O at 2.14–2.29 Å
O ×2 at 0.5000 0.5000 0.2628; neighbours 1 Hf at 2.07 Å, 4 Mg at 2.16 Å, 1 Fe at 2.29 Å
O ×2 at 0.0000 0.0000 0.2497; neighbours 6 Mg at 2.15–2.18 Å
O ×2 at 0.5000 0.0000 0.0000; neighbours 4 Mg at 2.01–2.14 Å, 2 Fe at 2.14 Å
O ×2 at 0.5000 0.0000 0.5000; neighbours 2 Hf at 2.14 Å, 4 Mg at 2.14–2.34 Å
Volume 159.8 Å³ per formula unit, formation energy -2.649 eV/atom
Same arrangement of atoms: Mg6CoSnO8, Mg6YMnO8, Mg6CuCrO8, SrMg6TiO8